Relaxed crystal structures (calculated, from a machine-learned potential, ±0.03 eV/atom)

NaV2Se4
Space group Pm (No. 6), 7 atoms in the conventional cell
Cell: a = 6.032 Å, b = 3.443 Å, c = 7.798 Å, β = 111.18 °
Na ×1 at 0.6625 0.0000 0.4932
V ×1 at 0.9693 0.5000 0.0057
V ×1 at 0.5326 0.0000 0.9952
Se ×1 at 0.5607 0.5000 0.7742
Se ×1 at 0.0839 0.0000 0.8130
Se ×1 at 0.4170 0.5000 0.1870
Se ×1 at 0.9391 0.0000 0.2270
Volume 151.0 Å³ per formula unit, formation energy -0.924 eV/atom

Na4Zn3Se5
Space group Pnma (No. 62), 48 atoms in the conventional cell
Cell: a = 13.596 Å, b = 4.070 Å, c = 19.323 Å
Na ×4 at 0.4914 0.2500 0.7659
Na ×4 at 0.5123 0.2500 0.4169
Na ×4 at 0.6073 0.2500 0.9529
Na ×4 at 0.7661 0.2500 0.8359
Zn ×4 at 0.7078 0.2500 0.5423
Zn ×4 at 0.8246 0.2500 0.2192
Zn ×4 at 0.0798 0.2500 0.3662
Se ×4 at 0.6198 0.2500 0.6544
Se ×4 at 0.6516 0.2500 0.2496
Se ×4 at 0.8429 0.2500 0.9769
Se ×4 at 0.8962 0.2500 0.3413
Se ×4 at 0.8872 0.2500 0.5643
Volume 267.3 Å³ per formula unit, formation energy -1.108 eV/atom

Na2ZnSe2
Space group Ibam (No. 72), 20 atoms in the conventional cell
Cell: a = 6.586 Å, b = 11.633 Å, c = 6.074 Å
Na ×8 at 0.3427 0.6398 0.0000
Zn ×4 at 0.5000 0.0000 0.7500
Se ×8 at 0.2165 0.6151 0.5000
Volume 116.3 Å³ per formula unit, formation energy -1.133 eV/atom

---

Relaxed crystal structures (±0.7 kcal/mol per atom)

Na6ZnSe4
Space group P6_3mc (No. 186), 22 atoms in the conventional cell
Cell: a = 9.248 Å, c = 7.109 Å
Na ×6 at 0.7030 0.8515 0.5393; neighbours 4 Se at 2.83–2.99 Å
Na ×6 at 0.9424 0.4712 0.3657; neighbours 6 Se at 2.92–3.54 Å
Zn ×2 at 0.3333 0.6667 0.2475; neighbours 4 Se at 2.47–2.49 Å
Se ×2 at 0.3333 0.6667 0.5973; neighbours 1 Zn at 2.49 Å, 9 Na at 2.92–3.54 Å
Se ×6 at 0.6268 0.8134 0.1399; neighbours 1 Zn at 2.47 Å, 7 Na at 2.83–3.25 Å
Volume 263.3 Å³ per formula unit, formation energy −309 kcal/mol
Same arrangement of atoms: K6ZnSe4, Na6MnO4, Na6ZnO4, K6HgSe4

---

Na2Zn2Se3
Space group P2_12_12_1 (No. 19), 28 atoms in the conventional cell
Cell: a = 7.270 Å, b = 7.287 Å, c = 11.970 Å
Na ×4 at 0.6898 0.3415 0.3193; neighbours 6 Se at 2.87–3.49 Å
Na ×4 at 0.5928 0.5593 0.5693; neighbours 6 Se at 2.88–3.47 Å
Zn ×4 at 0.9402 0.9742 0.0099; neighbours 4 Se at 2.39–2.53 Å
Zn ×4 at 0.2254 0.3081 0.2594; neighbours 4 Se at 2.39–2.53 Å
Se ×4 at 0.3344 0.2747 0.4549; neighbours 3 Zn at 2.48–2.53 Å, 4 Na at 3.02–3.12 Å
Se ×4 at 0.5257 0.9163 0.7054; neighbours 3 Zn at 2.48–2.53 Å, 4 Na at 3.02–3.11 Å
Se ×4 at 0.4661 0.2846 0.1246; neighbours 2 Zn at 2.39 Å, 4 Na at 2.87–3.49 Å
Volume 158.5 Å³ per formula unit, formation energy −166 kcal/mol